## Crystal structures (computed, machine-learned potential, ±1.2 kcal/mol per atom)

K2Mn3S4
Space group P2/c (No. 13), 18 atoms in the conventional cell
Cell: a = 7.203 Å, b = 5.838 Å, c = 11.017 Å, β = 112.40 °
K ×2 at 0.0000 0.4912 0.2500; neighbours 8 S at 3.28–3.58 Å
K ×2 at 0.0000 0.0000 0.0000; neighbours 8 S at 3.27–3.63 Å
Mn ×4 at 0.4991 0.2498 0.0232; neighbours 4 S at 2.40–2.47 Å
Mn ×2 at 0.5000 0.2494 0.7500; neighbours 4 S at 2.42 Å
S ×4 at 0.7149 0.5299 0.4369; neighbours 3 Mn at 2.40–2.47 Å, 4 K at 3.28–3.63 Å
S ×4 at 0.7150 0.0284 0.6704; neighbours 3 Mn at 2.40–2.47 Å, 4 K at 3.27–3.58 Å
Volume 214.1 Å³ per formula unit, formation energy −264 kcal/mol

---

K6MnS4
Space group P6_3mc (No. 186), 22 atoms in the conventional cell
Cell: a = 9.799 Å, c = 7.620 Å
K ×6 at 0.0581 0.5291 0.8664; neighbours 6 S at 3.19–3.69 Å
K ×6 at 0.8534 0.7068 0.0433; neighbours 4 S at 3.09–3.18 Å
Mn ×2 at 0.3333 0.6667 0.2511; neighbours 4 S at 2.47 Å
S ×6 at 0.1947 0.3895 0.1505; neighbours 1 Mn at 2.47 Å, 7 K at 3.09–3.38 Å
S ×2 at 0.3333 0.6667 0.5759; neighbours 1 Mn at 2.48 Å, 9 K at 3.18–3.69 Å
Volume 316.8 Å³ per formula unit, formation energy −334 kcal/mol

---

K2MnS2
Space group Ibam (No. 72), 20 atoms in the conventional cell
Cell: a = 6.871 Å, b = 12.577 Å, c = 6.150 Å
K ×8 at 0.8447 0.8523 0.0000; neighbours 6 S at 3.13–3.77 Å
Mn ×4 at 0.0000 0.5000 0.2500; neighbours 4 S at 2.43 Å
S ×8 at 0.3025 0.8957 0.0000; neighbours 2 Mn at 2.43 Å, 6 K at 3.13–3.77 Å
Volume 132.9 Å³ per formula unit, formation energy −155 kcal/mol

---

K10Mn4Sn4S17
Space group R3m (No. 160), 105 atoms in the conventional cell
Cell: a = 14.076 Å, c = 17.492 Å
K ×9 at 0.1672 0.8328 0.8333; neighbours 8 S at 3.53–3.59 Å
K ×9 at 0.6394 0.8197 0.3179; neighbours 6 S at 3.15–3.68 Å
K ×9 at 0.2239 0.4479 0.1061; neighbours 6 S at 3.03–3.44 Å
K ×3 at 0.3333 0.6667 0.3416; neighbours 6 S at 3.07–3.33 Å
Mn ×9 at 0.0911 0.1821 0.0446; neighbours 4 S at 2.36–2.41 Å
Mn ×3 at 0.3333 0.6667 0.5313; neighbours 4 S at 2.35–2.42 Å
Sn ×3 at 0.3333 0.6667 0.8920; neighbours 4 S at 2.32–2.41 Å
Sn ×9 at 0.5144 0.0288 0.2576; neighbours 4 S at 2.33–2.41 Å
S ×3 at 0.3333 0.6667 0.6659; neighbours 4 Mn at 2.35 Å
S ×3 at 0.3333 0.6667 0.0245; neighbours 1 Sn at 2.32 Å, 3 K at 3.03 Å
S ×9 at 0.4231 0.8462 0.2183; neighbours 1 Sn at 2.33 Å, 5 K at 3.07–3.68 Å
S ×9 at 0.8126 0.9063 0.1821; neighbours 1 Mn at 2.41 Å, 1 Sn at 2.41 Å, 4 K at 3.18–3.53 Å
S ×18 at 0.0020 0.7225 0.9996; neighbours 1 Sn at 2.40 Å, 1 Mn at 2.41 Å, 4 K at 3.15–3.59 Å
S ×9 at 0.2408 0.4815 0.4814; neighbours 1 Sn at 2.41 Å, 1 Mn at 2.42 Å, 4 K at 3.22–3.55 Å
Volume 1000.5 Å³ per formula unit, formation energy −931 kcal/mol

---

K2MnSe2
Space group Ibam (No. 72), 20 atoms in the conventional cell
Cell: a = 7.075 Å, b = 13.124 Å, c = 6.407 Å
K ×8 at 0.3379 0.6461 0.5000; neighbours 6 Se at 3.26–3.84 Å
Mn ×4 at 0.5000 0.0000 0.2500; neighbours 4 Se at 2.56 Å
Se ×8 at 0.7003 0.8934 0.0000; neighbours 2 Mn at 2.56 Å, 6 K at 3.26–3.84 Å
Volume 148.7 Å³ per formula unit, formation energy −149 kcal/mol

---

KMnSe2
Space group I-4m2 (No. 119), 8 atoms in the conventional cell
Cell: a = 3.810 Å, c = 14.387 Å
K ×2 at 0.0000 0.0000 0.5000; neighbours 8 Se at 3.38 Å
Mn ×2 at 0.0000 0.5000 0.2500; neighbours 4 Se at 2.46 Å
Se ×4 at 0.5000 0.5000 0.3585; neighbours 2 Mn at 2.46 Å, 4 K at 3.38 Å
Volume 104.4 Å³ per formula unit, formation energy −84 kcal/mol

---

K2MnSn2Se6
Space group P4/ncc (No. 130), 44 atoms in the conventional cell, origin choice 2
Cell: a = 8.112 Å, c = 19.732 Å
K ×4 at 0.2500 0.2500 0.3214; neighbours 8 Se at 3.34–3.43 Å
K ×4 at 0.2500 0.2500 0.0238; neighbours 8 Se at 3.35–3.59 Å
Mn ×4 at 0.2500 0.7500 0.0000; neighbours 4 Se at 2.59 Å
Sn ×8 at 0.2500 0.7500 0.3377; neighbours 4 Se at 2.50–2.56 Å
Se ×8 at 0.9151 0.0849 0.2500; neighbours 2 Sn at 2.56 Å, 2 K at 3.34 Å
Se ×16 at 0.9329 0.0889 0.9153; neighbours 1 Sn at 2.50 Å, 1 Mn at 2.59 Å, 3 K at 3.35–3.59 Å
Volume 324.6 Å³ per formula unit, formation energy −226 kcal/mol

---

K3Mo
Space group I4/mmm (No. 139), 8 atoms in the conventional cell
Cell: a = 6.118 Å, c = 10.351 Å
K ×4 at 0.5000 0.0000 0.7500; neighbours 4 Mo at 4.01 Å, 8 K at 4.01–4.33 Å
K ×2 at 0.5000 0.5000 0.0000; neighbours 8 K at 4.01 Å, 4 Mo at 4.33 Å
Mo ×2 at 0.0000 0.0000 0.0000; neighbours 12 K at 4.01–4.33 Å
Volume 193.7 Å³ per formula unit, formation energy 111 kcal/mol

---

## Crystal structures (±0.05 eV/atom)

K15Mo7N19
Space group P-1 (No. 2), 82 atoms in the conventional cell
Cell: a = 6.644 Å, b = 12.394 Å, c = 19.474 Å, α = 90.65 °, β = 94.27 °, γ = 99.90 °
K ×2; neighbours 7 N at 2.76–3.54 Å
K ×2; neighbours 6 N at 2.67–3.10 Å
K ×2; neighbours 5 N at 2.75–3.15 Å
K ×2; neighbours 7 N at 2.66–3.55 Å
K ×2; neighbours 5 N at 2.69–3.34 Å
K ×2; neighbours 5 N at 2.72–3.19 Å
K ×2; neighbours 6 N at 2.69–3.17 Å
K ×2; neighbours 6 N at 2.73–3.54 Å
K ×2; neighbours 6 N at 2.81–3.39 Å
K ×2; neighbours 6 N at 2.79–3.49 Å
K ×2; neighbours 7 N at 2.66–3.60 Å
K ×2; neighbours 7 N at 2.75–3.60 Å
K ×2; neighbours 7 N at 2.70–3.60 Å
K ×2; neighbours 6 N at 2.62–3.20 Å
K ×1; neighbours 8 N at 2.73–3.52 Å
K ×1; neighbours 8 N at 2.92–3.55 Å
Mo ×2; neighbours 4 N at 1.76–1.94 Å
Mo ×2; neighbours 4 N at 1.76–1.93 Å
Mo ×2; neighbours 4 N at 1.77–1.94 Å
Mo ×2; neighbours 4 N at 1.77–1.98 Å
Mo ×2; neighbours 4 N at 1.76–1.93 Å
Mo ×2; neighbours 4 N at 1.78–1.98 Å
Mo ×2; neighbours 4 N at 1.78–1.97 Å
N ×2; neighbours 1 Mo at 1.76 Å, 5 K at 2.73–2.87 Å
N ×2; neighbours 2 Mo at 1.87–1.98 Å, 4 K at 2.92–3.32 Å
N ×2; neighbours 1 Mo at 1.78 Å, 5 K at 2.67–3.11 Å
N ×2; neighbours 2 Mo at 1.88–1.97 Å, 3 K at 2.69–3.15 Å
N ×2; neighbours 2 Mo at 1.93–1.94 Å, 4 K at 2.87–3.56 Å
N ×2; neighbours 1 Mo at 1.77 Å, 5 K at 2.70–3.52 Å
N ×2; neighbours 1 Mo at 1.79 Å, 6 K at 2.81–3.60 Å
N ×2; neighbours 2 Mo at 1.88–1.96 Å, 5 K at 2.73–3.55 Å
N ×2; neighbours 1 Mo at 1.78 Å, 6 K at 2.77–3.35 Å
N ×2; neighbours 1 Mo at 1.77 Å, 5 K at 2.66–2.90 Å
N ×2; neighbours 2 Mo at 1.86–1.98 Å, 5 K at 2.94–3.53 Å
N ×2; neighbours 1 Mo at 1.76 Å, 5 K at 2.62–3.55 Å
N ×2; neighbours 2 Mo at 1.90–1.96 Å, 5 K at 2.84–3.60 Å
N ×2; neighbours 2 Mo at 1.87–1.97 Å, 4 K at 2.75–3.19 Å
N ×2; neighbours 1 Mo at 1.80 Å, 6 K at 2.73–3.34 Å
N ×2; neighbours 2 Mo at 1.90–1.93 Å, 5 K at 2.80–3.60 Å
N ×2; neighbours 2 Mo at 1.89–1.94 Å, 6 K at 2.90–3.54 Å
N ×2; neighbours 1 Mo at 1.76 Å, 5 K at 2.67–2.91 Å
N ×2; neighbours 1 Mo at 1.80 Å, 5 K at 2.72–3.54 Å
Volume 787.4 Å³ per formula unit, formation energy -0.369 eV/atom

---

KNaMo2O5
Space group P1 (No. 1), 144 atoms in the conventional cell
Cell: a = 10.953 Å, b = 11.148 Å, c = 17.109 Å, α = 71.20 °, β = 71.67 °, γ = 89.93 °
K: neighbours 9 to 10 O at 2.45–3.51 Å
Na: neighbours 7 to 9 O at 2.18–3.05 Å
Mo: neighbours 4 to 6 O at 1.82–2.37 Å, 0 to 2 Mo at 2.38–2.84 Å
O: neighbours 2 to 3 Mo at 1.82–2.37 Å, 0 to 4 Na at 2.18–3.05 Å, 0 to 4 K at 2.45–3.51 Å
Volume 116.6 Å³ per formula unit, formation energy -1.855 eV/atom

---

KNa3Mo2O17
Space group P6_3/m (No. 176), 46 atoms in the conventional cell
Cell: a = 8.514 Å, c = 11.104 Å
K ×2; neighbours 15 O at 2.63–3.34 Å
Na ×6; neighbours 6 O at 2.32–2.90 Å
Mo ×4; neighbours 4 O at 1.77–1.79 Å
O ×6; neighbours 2 Na at 2.47–2.90 Å, 1 K at 2.63 Å
O ×12; neighbours 2 O at 1.43 Å, 2 K at 2.80–3.34 Å
O ×12; neighbours 1 Mo at 1.77 Å, 1 Na at 2.32 Å
O ×4; neighbours 1 Mo at 1.79 Å, 3 Na at 2.48 Å
Volume 348.5 Å³ per formula unit, formation energy -0.774 eV/atom

---

K3Na5V2Mo6O20
Space group P1 (No. 1), 144 atoms in the conventional cell
Cell: a = 10.946 Å, b = 11.238 Å, c = 16.838 Å, α = 70.56 °, β = 71.13 °, γ = 89.74 °
K: neighbours 9 to 10 O at 2.48–3.49 Å
Na: neighbours 7 to 8 O at 2.20–3.03 Å
V: neighbours 4 O at 1.74–1.87 Å
Mo: neighbours 4 to 6 O at 1.85–2.16 Å, 0 to 1 Mo at 2.63 Å
O: neighbours 0 to 2 Mo at 1.85–2.16 Å, 0 to 4 Na at 2.20–3.03 Å, 0 to 4 K at 2.48–3.49 Å, 0 to 2 V at 1.74–1.87 Å
Volume 459.0 Å³ per formula unit, formation energy -1.994 eV/atom